# Relaxed crystal structure (computed, ±1.2 kcal/mol per atom)

Hf3Pb
Space group I4/mmm (No. 139), 8 atoms in the conventional cell
Cell: a = 4.313 Å, c = 9.451 Å
Hf ×4 at 0.5000 0.0000 0.7500; neighbours 12 Hf at 3.05–4.31 Å, 4 Pb at 3.20 Å
Hf ×2 at 0.5000 0.5000 0.0000; neighbours 4 Pb at 3.05 Å, 12 Hf at 3.20–4.31 Å
Pb ×2 at 0.5000 0.5000 0.5000; neighbours 12 Hf at 3.05–3.20 Å
Volume 87.9 Å³ per formula unit, formation energy -14 kcal/mol
Same arrangement of atoms: BeTi3, Ti3Ga, Ho3Sb, Zr3Cd